## Relaxed crystal structure (calculated, machine-learned potential, ±0.05 eV/atom)

EuPb
Space group Pm-3m (No. 221), 2 atoms in the conventional cell
Cell: a = 3.983 Å
Eu ×1; neighbours 8 Pb at 3.45 Å, 6 Eu at 3.98 Å
Pb ×1; neighbours 8 Eu at 3.45 Å
Volume 63.2 Å³ per formula unit, formation energy -0.692 eV/atom
Same arrangement of atoms: YbHg, CeAl, PrHg, EuIn

* * *

## Relaxed crystal structures (±5 kJ/mol per atom)

Eu3Rh4Pb13
Space group Pm-3n (No. 223), 40 atoms in the conventional cell
Cell: a = 9.972 Å
Eu ×6 at 0.0000 0.5000 0.7500; neighbours 12 Pb at 3.48–3.52 Å, 4 Rh at 3.53 Å
Rh ×8 at 0.7500 0.2500 0.7500; neighbours 6 Pb at 2.72 Å, 3 Eu at 3.53 Å
Pb ×2 at 0.5000 0.5000 0.5000; neighbours 12 Pb at 3.41 Å
Pb ×24 at 0.8045 0.3450 0.5000; neighbours 2 Rh at 2.72 Å, 4 Pb at 3.09–3.41 Å, 3 Eu at 3.48–3.52 Å
Volume 495.8 Å³ per formula unit, formation energy -793 kJ/mol

EuPbTe2
Space group P4/mmm (No. 123), 4 atoms in the conventional cell
Cell: a = 4.593 Å, c = 6.505 Å
Eu ×1 at 0.5000 0.5000 0.0000; neighbours 6 Te at 3.25 Å, 4 Eu at 4.59 Å
Te ×1 at 0.5000 0.5000 0.5000; neighbours 4 Pb at 3.25 Å, 2 Eu at 3.25 Å
Te ×1 at 0.0000 0.0000 0.0000; neighbours 4 Eu at 3.25 Å, 2 Pb at 3.25 Å
Pb ×1 at 0.0000 0.0000 0.5000; neighbours 6 Te at 3.25 Å
Volume 137.2 Å³ per formula unit, formation energy -450 kJ/mol

EuZnPb
Space group C2/m (No. 12), 12 atoms in the conventional cell
Cell: a = 11.372 Å, b = 4.722 Å, c = 7.747 Å, β = 131.19 °
Eu ×4 at 0.4513 0.0000 0.1987; neighbours 6 Zn at 3.28–3.72 Å, 6 Pb at 3.33–3.57 Å, 6 Eu at 3.90–4.72 Å
Zn ×4 at 0.3551 0.5000 0.4121; neighbours 1 Zn at 2.61 Å, 3 Pb at 2.82–2.97 Å, 6 Eu at 3.28–3.72 Å
Pb ×4 at 0.1755 0.0000 0.2352; neighbours 3 Zn at 2.82–2.97 Å, 1 Pb at 3.17 Å, 6 Eu at 3.33–3.57 Å
Volume 78.3 Å³ per formula unit, formation energy -145 kJ/mol

EuPd2
Space group I4/mmm (No. 139), 6 atoms in the conventional cell
Cell: a = 3.798 Å, c = 9.393 Å
Eu ×2 at 0.0000 0.0000 0.0000; neighbours 8 Pd at 3.02 Å, 4 Eu at 3.80 Å
Pd ×4 at 0.5000 0.0000 0.7500; neighbours 4 Pd at 2.69 Å, 4 Eu at 3.02 Å
Volume 67.8 Å³ per formula unit, formation energy -101 kJ/mol